NaXTaSiP2O12, X = Ti, Zr and Hf, space group Cc (No. 9) (calculated, ±0.03 eV per atom)

compound	a (Å)	b (Å)	c (Å)	β (°)	volume per formula unit (Å³)	X–O distance (Å)	formation energy from the elements (eV per formula unit)
NaTiTaSiP2O12	14.943	8.632	21.911	90.3	235.5	1.79	-52.10
NaZrTaSiP2O12	15.214	8.793	22.310	90.0	248.7	1.93	-53.71
NaHfTaSiP2O12	15.188	8.775	22.294	90.1	247.6	1.93	-54.06

---

NaHoL2, L = O, S and Se, space group R-3m (No. 166) (±0.7 kcal/mol per atom)

| compound | a (Å) | c (Å) | volume per formula unit (Å³) | L–Ho distance (Å) | energy of formation (kcal/mol) |
| --- | --- | --- | --- | --- | --- |
| NaHoO2 | 3.385 | 16.464 | 54.5 | 2.27 | -287 |
| NaHoS2 | 3.948 | 19.683 | 88.6 | 2.73 | -197 |
| NaHoSe2 | 4.110 | 20.526 | 100.1 | 2.85 | -183 |